Crystal structure (calculated, ±0.05 eV per atom)

### RbMg14Si
Space group P-6m2 (No. 187), 16 atoms in the conventional cell
Cell: a = 6.467 Å, c = 10.574 Å
Rb ×1; neighbours 12 Mg at 3.23–3.46 Å
Mg ×3; neighbours 10 Mg at 3.04–3.37 Å
Mg ×3; neighbours 10 Mg at 3.14–3.45 Å, 2 Rb at 3.23 Å
Mg ×6; neighbours 1 Si at 3.01 Å, 10 Mg at 3.04–3.45 Å, 1 Rb at 3.46 Å
Mg ×2; neighbours 12 Mg at 3.20–3.26 Å
Si ×1; neighbours 6 Mg at 3.01 Å
Volume 383.0 Å³ per formula unit, formation energy 2.67 eV per formula unit